## Crystal structures (calculated, ±0.7 kcal/mol per atom)

SrTiSi2O7
Space group Cmcm (No. 63), 44 atoms in the conventional cell
Cell: a = 5.332 Å, b = 14.413 Å, c = 7.063 Å
Sr ×4 at 0.0000 0.7988 0.7500; neighbours 11 O at 2.66–2.81 Å
Ti ×4 at 0.0000 0.8908 0.2500; neighbours 5 O at 1.66–1.99 Å
Si ×8 at 0.0000 0.6093 0.4746; neighbours 4 O at 1.59–1.65 Å
O ×4 at 0.5000 0.8605 0.7500; neighbours 2 Si at 1.65 Å, 2 Sr at 2.81 Å
O ×4 at 0.5000 0.5061 0.2500; neighbours 1 Ti at 1.66 Å, 1 Sr at 2.81 Å
O ×16 at 0.2501 0.8456 0.0616; neighbours 1 Si at 1.60 Å, 1 Ti at 1.99 Å, 2 Sr at 2.66–2.81 Å
O ×4 at 0.5000 0.0000 0.5000; neighbours 2 Si at 1.59 Å
Volume 135.7 Å³ per formula unit, formation energy -843 kcal/mol

Sr3TiSi4O15
Space group P2_1 (No. 4), 46 atoms in the conventional cell
Cell: a = 7.676 Å, b = 7.726 Å, c = 11.029 Å, β = 103.47 °
Sr ×2 at 0.3518 0.2476 0.1121; neighbours 9 O at 2.46–2.80 Å
Sr ×2 at 0.7172 0.2443 0.4104; neighbours 7 O at 2.40–2.68 Å
Sr ×2 at 0.3961 0.7468 0.2654; neighbours 9 O at 2.58–2.71 Å
Ti ×2 at 0.0056 0.5195 0.9975; neighbours 6 O at 1.71–2.19 Å
Si ×2 at 0.1267 0.0385 0.3023; neighbours 4 O at 1.57–1.65 Å
Si ×2 at 0.8682 0.9428 0.6969; neighbours 4 O at 1.60–1.64 Å
Si ×2 at 0.7439 0.9511 0.2004; neighbours 4 O at 1.59–1.65 Å
Si ×2 at 0.2524 0.0389 0.7969; neighbours 4 O at 1.59–1.66 Å
O ×2 at 0.1911 0.2405 0.3104; neighbours 2 Si at 1.62 Å, 1 Sr at 2.75 Å
O ×2 at 0.1508 0.9688 0.1681; neighbours 1 Si at 1.63 Å, 1 Ti at 1.98 Å, 2 Sr at 2.59–2.80 Å
O ×2 at 0.8425 0.0162 0.8293; neighbours 1 Si at 1.62 Å, 1 Ti at 1.99 Å, 2 Sr at 2.59–2.72 Å
O ×2 at 0.2449 0.9258 0.4093; neighbours 1 Si at 1.57 Å, 2 Sr at 2.40–2.58 Å
O ×2 at 0.7396 0.0481 0.5869; neighbours 1 Si at 1.60 Å, 2 Sr at 2.44–2.62 Å
O ×2 at 0.9121 0.0404 0.3023; neighbours 2 Si at 1.65 Å, 1 Sr at 2.64 Å
O ×2 at 0.0811 0.9536 0.6943; neighbours 2 Si at 1.64–1.66 Å, 1 Sr at 2.68 Å
O ×2 at 0.5671 0.0351 0.2277; neighbours 1 Si at 1.59 Å, 3 Sr at 2.46–2.67 Å
O ×2 at 0.4274 0.9545 0.7675; neighbours 1 Si at 1.59 Å, 3 Sr at 2.48–2.70 Å
O ×2 at 0.7729 0.9687 0.0610; neighbours 1 Si at 1.61 Å, 1 Ti at 1.99 Å, 1 Sr at 2.57 Å
O ×2 at 0.2237 0.0181 0.9369; neighbours 1 Si at 1.62 Å, 1 Ti at 2.05 Å, 1 Sr at 2.64 Å
O ×2 at 0.7369 0.7451 0.2349; neighbours 2 Si at 1.64 Å, 1 Sr at 2.71 Å
O ×2 at 0.0049 0.2389 0.0250; neighbours 2 Ti at 1.71–2.19 Å, 1 Sr at 2.61 Å
O ×2 at 0.3930 0.7806 0.0201; neighbours 2 Sr at 2.71 Å
O ×2 at 0.4380 0.3361 0.4998; neighbours 2 Sr at 2.66–2.70 Å
Volume 318.1 Å³ per formula unit, formation energy -1502 kcal/mol

SrVSi2O7
Space group Cmcm (No. 63), 44 atoms in the conventional cell
Cell: a = 5.294 Å, b = 14.552 Å, c = 7.018 Å
Sr ×4 at 0.5000 0.7937 0.7500; neighbours 11 O at 2.66–2.98 Å
V ×4 at 0.0000 0.6091 0.7500; neighbours 5 O at 1.61–1.98 Å
Si ×8 at 0.5000 0.6087 0.4760; neighbours 4 O at 1.59–1.64 Å
O ×4 at 0.0000 0.8617 0.7500; neighbours 2 Si at 1.64 Å, 2 Sr at 2.83 Å
O ×4 at 0.5000 0.5000 0.5000; neighbours 2 Si at 1.59 Å
O ×16 at 0.7520 0.6541 0.5614; neighbours 1 Si at 1.60 Å, 1 V at 1.98 Å, 2 Sr at 2.66–2.77 Å
O ×4 at 0.0000 0.5013 0.2500; neighbours 1 V at 1.61 Å, 1 Sr at 2.98 Å
Volume 135.2 Å³ per formula unit, formation energy -796 kcal/mol

SrY2Si3O10
Space group P-1 (No. 2), 32 atoms in the conventional cell
Cell: a = 6.733 Å, b = 6.863 Å, c = 9.245 Å, α = 72.28 °, β = 86.41 °, γ = 88.05 °
Sr ×2 at 0.5979 0.9054 0.8179; neighbours 9 O at 2.48–3.17 Å
Y ×2 at 0.8615 0.2465 0.4928; neighbours 7 O at 2.24–2.52 Å
Y ×2 at 0.8413 0.7381 0.1901; neighbours 6 O at 2.18–2.33 Å
Si ×2 at 0.3278 0.2719 0.4594; neighbours 4 O at 1.59–1.67 Å
Si ×2 at 0.3354 0.6410 0.1681; neighbours 4 O at 1.60–1.63 Å
Si ×2 at 0.8792 0.2555 0.1275; neighbours 4 O at 1.60–1.66 Å
O ×2 at 0.5327 0.2082 0.5389; neighbours 1 Si at 1.59 Å, 1 Y at 2.24 Å, 1 Sr at 2.82 Å
O ×2 at 0.8238 0.6035 0.4543; neighbours 1 Si at 1.63 Å, 3 Y at 2.33–2.52 Å
O ×2 at 0.8190 0.8999 0.5656; neighbours 1 Si at 1.64 Å, 2 Y at 2.29–2.44 Å, 1 Sr at 2.70 Å
O ×2 at 0.6138 0.5865 0.7190; neighbours 2 Si at 1.63–1.67 Å, 1 Sr at 2.61 Å
O ×2 at 0.5306 0.7784 0.1173; neighbours 1 Si at 1.60 Å, 1 Y at 2.22 Å, 2 Sr at 2.53–2.65 Å
O ×2 at 0.8308 0.2432 0.7505; neighbours 1 Si at 1.63 Å, 2 Y at 2.32–2.37 Å, 1 Sr at 2.73 Å
O ×2 at 0.2599 0.6126 0.0120; neighbours 2 Si at 1.63–1.66 Å, 1 Sr at 3.17 Å
O ×2 at 0.9118 0.7946 0.9478; neighbours 1 Si at 1.60 Å, 1 Y at 2.18 Å, 1 Sr at 2.48 Å
O ×2 at 0.7687 0.0453 0.2178; neighbours 1 Si at 1.61 Å, 1 Y at 2.23 Å, 1 Sr at 2.51 Å
O ×2 at 0.8872 0.3958 0.2404; neighbours 1 Si at 1.62 Å, 2 Y at 2.24–2.27 Å
Volume 203.0 Å³ per formula unit, formation energy -1322 kcal/mol

SrZrSi2O7
Space group P2_1/c (No. 14), 44 atoms in the conventional cell
Cell: a = 7.749 Å, b = 8.042 Å, c = 10.040 Å, β = 111.90 °
Sr ×4 at 0.2832 0.5183 0.2950; neighbours 8 O at 2.53–3.15 Å
Zr ×4 at 0.2562 0.9892 0.2453; neighbours 6 O at 1.99–2.18 Å
Si ×4 at 0.6755 0.7134 0.9601; neighbours 4 O at 1.61–1.65 Å
Si ×4 at 0.0651 0.7473 0.9581; neighbours 4 O at 1.60–1.64 Å
O ×4 at 0.6320 0.9058 0.9061; neighbours 1 Si at 1.63 Å, 1 Zr at 2.18 Å, 2 Sr at 2.58–2.96 Å
O ×4 at 0.6961 0.7059 0.1257; neighbours 1 Si at 1.61 Å, 1 Zr at 2.12 Å, 1 Sr at 2.62 Å
O ×4 at 0.5251 0.5913 0.8496; neighbours 1 Si at 1.61 Å, 1 Zr at 2.06 Å, 1 Sr at 2.59 Å
O ×4 at 0.1726 0.6340 0.8829; neighbours 1 Si at 1.60 Å, 1 Zr at 1.99 Å, 1 Sr at 3.15 Å
O ×4 at 0.8679 0.8454 0.4383; neighbours 2 Si at 1.64 Å, 1 Sr at 2.60 Å
O ×4 at 0.1900 0.7304 0.6255; neighbours 1 Si at 1.61 Å, 1 Zr at 2.09 Å, 1 Sr at 2.57 Å
O ×4 at 0.0119 0.5787 0.3706; neighbours 1 Si at 1.62 Å, 1 Zr at 2.09 Å, 1 Sr at 2.53 Å
Volume 145.1 Å³ per formula unit, formation energy -879 kcal/mol

TbSiO3
Space group Pm-3m (No. 221), 5 atoms in the conventional cell
Cell: a = 3.644 Å
Tb ×1 at 0.0000 0.0000 0.0000; neighbours 12 O at 2.58 Å
Si ×1 at 0.5000 0.5000 0.5000; neighbours 6 O at 1.82 Å
O ×3 at 0.5000 0.5000 0.0000; neighbours 2 Si at 1.82 Å, 4 Tb at 2.58 Å
Volume 48.4 Å³ per formula unit, formation energy -321 kcal/mol

Tb2Si2O7
Space group P-1 (No. 2), 44 atoms in the conventional cell
Cell: a = 6.623 Å, b = 6.650 Å, c = 12.017 Å, α = 93.97 °, β = 90.66 °, γ = 91.59 °
Tb ×2 at 0.6721 0.1740 0.8917; neighbours 8 O at 2.29–2.69 Å
Tb ×2 at 0.3663 0.2302 0.6318; neighbours 9 O at 2.20–3.17 Å
Tb ×2 at 0.8827 0.9120 0.6396; neighbours 8 O at 2.25–2.71 Å
Tb ×2 at 0.9515 0.6731 0.8831; neighbours 8 O at 2.27–2.81 Å
Si ×2 at 0.1465 0.6245 0.3839; neighbours 4 O at 1.60–1.66 Å
Si ×2 at 0.3766 0.7298 0.5958; neighbours 4 O at 1.59–1.65 Å
Si ×2 at 0.4902 0.6694 0.8256; neighbours 4 O at 1.61–1.71 Å
Si ×2 at 0.1548 0.1508 0.8841; neighbours 4 O at 1.60–1.65 Å
O ×2 at 0.0038 0.9903 0.8142; neighbours 1 Si at 1.63 Å, 3 Tb at 2.26–2.69 Å
O ×2 at 0.0008 0.3351 0.9182; neighbours 1 Si at 1.65 Å, 3 Tb at 2.35–2.41 Å
O ×2 at 0.3479 0.2139 0.8138; neighbours 1 Si at 1.60 Å, 2 Tb at 2.20–2.36 Å
O ×2 at 0.2306 0.0860 0.0038; neighbours 1 Si at 1.61 Å, 2 Tb at 2.31–2.39 Å
O ×2 at 0.0742 0.4186 0.3157; neighbours 1 Si at 1.60 Å, 2 Tb at 2.32–2.43 Å
O ×2 at 0.9661 0.7701 0.4288; neighbours 1 Si at 1.63 Å, 3 Tb at 2.31–2.71 Å
O ×2 at 0.2897 0.7775 0.3153; neighbours 1 Si at 1.64 Å, 3 Tb at 2.36–2.55 Å
O ×2 at 0.2888 0.5737 0.4929; neighbours 2 Si at 1.65–1.66 Å, 2 Tb at 2.97–3.06 Å
O ×2 at 0.3553 0.4870 0.1262; neighbours 1 Si at 1.61 Å, 2 Tb at 2.27–2.29 Å
O ×2 at 0.3767 0.1373 0.2109; neighbours 1 Si at 1.63 Å, 3 Tb at 2.35–2.81 Å
O ×2 at 0.6969 0.2889 0.0930; neighbours 1 Si at 1.61 Å, 2 Tb at 2.35–2.49 Å
O ×2 at 0.5994 0.4233 0.3027; neighbours 2 Si at 1.65–1.71 Å, 1 Tb at 2.39 Å
O ×2 at 0.4149 0.1730 0.4463; neighbours 1 Si at 1.61 Å, 3 Tb at 2.25–3.17 Å
O ×2 at 0.7721 0.0903 0.3778; neighbours 1 Si at 1.59 Å, 2 Tb at 2.29 Å
Volume 131.9 Å³ per formula unit, formation energy -911 kcal/mol

Si2TeO7
Space group C2/c (No. 15), 80 atoms in the conventional cell
Cell: a = 17.004 Å, b = 7.699 Å, c = 10.290 Å, β = 123.92 °
Si ×8 at 0.3259 0.1996 0.8267; neighbours 4 O at 1.51–1.83 Å
Si ×8 at 0.8675 0.6713 0.4018; neighbours 4 O at 1.59–1.68 Å
Te ×4 at 0.5000 0.2939 0.7500; neighbours 6 O at 1.86–2.00 Å
Te ×4 at 0.0000 0.0000 0.5000; neighbours 6 O at 1.87–2.05 Å
O ×8 at 0.5682 0.3088 0.1258; neighbours 1 Si at 1.66 Å, 1 Te at 1.87 Å
O ×8 at 0.4344 0.5217 0.0994; neighbours 2 Te at 1.89–1.93 Å
O ×8 at 0.5735 0.8690 0.4047; neighbours 1 Si at 1.68 Å, 1 Te at 1.86 Å
O ×8 at 0.5861 0.6688 0.1776; neighbours 1 Si at 1.83 Å, 2 Te at 2.00–2.05 Å
O ×8 at 0.2675 0.7449 0.8469; neighbours 2 Si at 1.60–1.63 Å
O ×8 at 0.6380 0.9938 0.1827; neighbours 2 Si at 1.59–1.63 Å
O ×8 at 0.1666 0.7569 0.5259; neighbours 1 Si at 1.51 Å
Volume 139.7 Å³ per formula unit, formation energy -448 kcal/mol

---

## Crystal structures (±0.04 eV per atom)

### ThSi2O2
Space group I4_1/amd (No. 141), 40 atoms in the conventional cell, origin choice 2
Cell: a = 9.304 Å, c = 17.873 Å
Th ×8 at 0.5000 0.5000 0.5000
Si ×16 at 0.5000 0.0899 0.6608
O ×16 at 0.5000 0.9320 0.6144
Volume 193.4 Å³ per formula unit, formation energy −6.83 eV per formula unit

### ThSiO3
Space group Cm (No. 8), 10 atoms in the conventional cell
Cell: a = 5.685 Å, b = 6.848 Å, c = 4.496 Å, β = 103.90 °
Th ×2 at 0.4575 0.0000 0.3415
Si ×2 at 0.0317 0.0000 0.5960
O ×4 at 0.5936 0.6845 0.3679
O ×2 at 0.3241 0.0000 0.8280
Volume 85.0 Å³ per formula unit, formation energy −15.20 eV per formula unit

### Ti4Si3O24
Space group Cm (No. 8), 62 atoms in the conventional cell
Cell: a = 10.937 Å, b = 10.763 Å, c = 8.324 Å, β = 91.70 °
Ti ×4 at 0.4706 0.8424 0.3267
Ti ×2 at 0.6552 0.0000 0.7105
Ti ×2 at 0.3393 0.0000 0.6508
Si ×4 at 0.7396 0.2367 0.5031
Si ×2 at 0.4750 0.0000 0.0014
O ×4 at 0.3556 0.7348 0.3847
O ×4 at 0.6180 0.7832 0.3895
O ×4 at 0.4671 0.8772 0.1152
O ×4 at 0.7450 0.1266 0.6349
O ×2 at 0.6079 0.0000 0.9166
O ×4 at 0.2444 0.8699 0.5935
O ×2 at 0.3631 0.0000 0.8688
O ×4 at 0.5023 0.8909 0.6511
O ×2 at 0.7504 0.0000 0.2312
O ×2 at 0.4297 0.0000 0.4047
O ×2 at 0.1911 0.0000 0.2285
O ×4 at 0.5046 0.7807 0.7228
O ×2 at 0.8349 0.0000 0.1418
O ×4 at 0.7320 0.7396 0.9917
O ×2 at 0.0005 0.0000 0.5631
O ×2 at 0.0939 0.0000 0.1565
Volume 489.7 Å³ per formula unit, formation energy −53.92 eV per formula unit

### TiSiO4
Space group I4_1/amd (No. 141), 24 atoms in the conventional cell, origin choice 2
Cell: a = 6.249 Å, c = 5.863 Å
Ti ×4 at 0.0000 0.7500 0.1250
Si ×4 at 0.5000 0.7500 0.8750
O ×16 at 0.3093 0.7500 0.0605
Volume 57.2 Å³ per formula unit, formation energy −18.59 eV per formula unit
Same arrangement of atoms: CeSiO4, USiO4, SmAsO4, TmVO4

### TiSiO4
Space group I4_1/a (No. 88), 24 atoms in the conventional cell, origin choice 2
Cell: a = 4.546 Å, c = 10.084 Å
Ti ×4 at 0.5000 0.7500 0.6250
Si ×4 at 0.0000 0.2500 0.6250
O ×16 at 0.1749 0.5171 0.7025
Volume 52.1 Å³ per formula unit, formation energy −18.33 eV per formula unit
Same arrangement of atoms: AgRuO4, BiAsO4, CeNbO4, BaWO4

### TiSi4O10
Space group Cc (No. 9), 120 atoms in the conventional cell
Cell: a = 10.271 Å, b = 10.001 Å, c = 14.333 Å, β = 98.15 °
Ti ×4 at 0.9647 0.0622 0.5472
Ti ×4 at 0.5311 0.0771 0.9441
Si ×4 at 0.9986 0.3530 0.6334
Si ×4 at 0.4659 0.2884 0.6395
Si ×4 at 0.0406 0.2707 0.8401
Si ×4 at 0.2761 0.0459 0.6655
Si ×4 at 0.1931 0.5870 0.6548
Si ×4 at 0.3029 0.5829 0.8633
Si ×4 at 0.2307 0.0382 0.8805
Si ×4 at 0.4949 0.3566 0.8398
O ×4 at 0.9964 0.2626 0.5395
O ×4 at 0.4416 0.3814 0.5471
O ×4 at 0.0524 0.4149 0.8875
O ×4 at 0.1309 0.0468 0.6051
O ×4 at 0.3263 0.6020 0.6087
O ×4 at 0.2090 0.6145 0.9387
O ×4 at 0.3581 0.0247 0.9565
O ×4 at 0.4759 0.2002 0.8519
O ×4 at 0.3958 0.5542 0.4010
O ×4 at 0.3543 0.1772 0.6394
O ×4 at 0.1505 0.1739 0.8952
O ×4 at 0.3592 0.9142 0.6471
O ×4 at 0.6112 0.2240 0.6480
O ×4 at 0.8984 0.2026 0.8428
O ×4 at 0.1347 0.9100 0.8896
O ×4 at 0.5624 0.2186 0.2293
O ×4 at 0.2617 0.9598 0.2742
O ×4 at 0.2239 0.4621 0.2624
O ×4 at 0.9634 0.1107 0.2292
O ×4 at 0.0940 0.5267 0.0989
Volume 182.2 Å³ per formula unit, formation energy −46.32 eV per formula unit

### TiSi2O6
Space group Pbca (No. 61), 72 atoms in the conventional cell
Cell: a = 4.789 Å, b = 18.833 Å, c = 11.050 Å
Ti ×8 at 0.4792 0.6255 0.5105
Si ×8 at 0.6455 0.7396 0.1692
Si ×8 at 0.7124 0.0078 0.3296
O ×8 at 0.7605 0.1772 0.0782
O ×8 at 0.2945 0.4270 0.5831
O ×8 at 0.7787 0.5667 0.8955
O ×8 at 0.8842 0.4874 0.7033
O ×8 at 0.8123 0.3157 0.1036
O ×8 at 0.1804 0.2327 0.2057
Volume 124.6 Å³ per formula unit, formation energy −28.20 eV per formula unit

### Ti2Si2O5
Space group P4/mmm (No. 123), 9 atoms in the conventional cell
Cell: a = 3.706 Å, c = 5.919 Å
Ti ×1 at 0.0000 0.0000 0.0000
Ti ×1 at 0.0000 0.0000 0.5000
Si ×2 at 0.5000 0.5000 0.2122
O ×4 at 0.5000 0.0000 0.2272
O ×1 at 0.5000 0.5000 0.5000
Volume 81.3 Å³ per formula unit, formation energy −19.09 eV per formula unit